## Lowest-energy products of mixtures of solids, 0 K (calculated, machine-learned potential)

Ce2Se3 + Na2Se -> 2 NaCeSe2
Formation energies (eV): Ce2Se3 -11.2487; Na2Se -3.8050; NaCeSe2 -7.8745.
ΔE = 2×(-7.8745) − 1×(-11.2487) − 1×(-3.8050) ≈ -0.70 ± 0.2 eV

EuBr2 + Bi: no products of lower energy found

PrCl3 + Ag: no products of lower energy found

La2S3 + Pb: no products of lower energy found

## Crystal structure (±0.03 eV per atom)

MgCe2Se4
Space group Pnma (No. 62), 28 atoms in the conventional cell
Cell: a = 14.476 Å, b = 8.545 Å, c = 6.919 Å
Ce ×4; neighbours 6 Se at 2.95–2.98 Å
Ce ×4; neighbours 6 Se at 2.94–3.01 Å
Mg ×4; neighbours 4 Se at 2.51–2.59 Å
Se ×8; neighbours 1 Mg at 2.58 Å, 3 Ce at 2.98–3.01 Å
Se ×4; neighbours 1 Mg at 2.59 Å, 3 Ce at 2.94 Å
Se ×4; neighbours 1 Mg at 2.51 Å, 3 Ce at 2.95–2.98 Å
Volume 214.0 Å³ per formula unit, formation energy −13.72 eV per formula unit

## Ce–Se compounds (±3 kJ/mol per atom of the compound)

compound,Se per Ce,formation energy per Ce (kJ/mol),formation energy per Se (kJ/mol)
CeSe,1.00,-419,-419
Ce3Se4,1.33,-502,-377
Ce2Se3,1.50,-543,-362
CeSe2,2.00,-569,-284

3 CeSe + Se → Ce3Se4: -251 ± 30 kJ/mol, or -251 per Se
2 Ce3Se4 + Se -> 3 Ce2Se3: -242 ± 60 kJ/mol, or -242 per Se
Ce2Se3 + Se -> 2 CeSe2: -52 ± 20 kJ/mol, or -52 per Se